## Coordination of W by O alone, 4360 crystal sites (calculated)

| neighbours | share |
| --- | --- |
| 4 | 8% |
| 5 | 5% |
| 6 | 85% |
| other | 1% |

## Coordination of W by S alone, 561 crystal sites

neighbours  share
6           97%
4           3%

## Coordination of W by Se alone, 509 crystal sites

| neighbours | share |
| --- | --- |
| 6 | 99% |
| other | 1% |

## Coordination of Xe by F alone, 190 crystal sites

| neighbours | share |
| --- | --- |
| 2 | 63% |
| 5 | 15% |
| 6 | 11% |
| 7 | 5% |
| 4 | 4% |
| other | 3% |

## Coordination of Y by Br alone, 91 crystal sites

- 6: share 64%
- 5: share 21%
- 7: share 9%
- 3: share 3%
- 4: share 2%
- other: share 1%

## Coordination of Y by F alone, 195 crystal sites

neighbours: 6, 8, 7, 9, other
share: 32%, 29%, 22%, 14%, 4%